Relaxed crystal structures (calculated, from a machine-learned potential, ±1.2 kcal/mol per atom)

### K2NbS7
Space group P2_1/c (No. 14), 80 atoms in the conventional cell
Cell: a = 21.404 Å, b = 7.773 Å, c = 12.288 Å, β = 98.72 °
K ×4 at 0.9435 0.4457 0.6628; neighbours 9 S at 3.10–3.49 Å
K ×4 at 0.3377 0.0762 0.9842; neighbours 11 S at 3.21–3.74 Å
K ×4 at 0.1894 0.4779 0.0670; neighbours 11 S at 3.18–3.98 Å
K ×4 at 0.5269 0.6458 0.1384; neighbours 11 S at 3.15–3.90 Å
Nb ×4 at 0.2875 0.5436 0.8129; neighbours 7 S at 2.19–2.89 Å
Nb ×4 at 0.8687 0.0210 0.8359; neighbours 7 S at 2.22–2.90 Å
S ×4 at 0.0839 0.3855 0.8135; neighbours 1 S at 2.09 Å, 1 Nb at 2.46 Å, 3 K at 3.32–3.63 Å
S ×4 at 0.6906 0.7296 0.2761; neighbours 1 S at 2.08 Å, 1 Nb at 2.47 Å, 4 K at 3.32–3.71 Å
S ×4 at 0.5962 0.1229 0.2507; neighbours 2 S at 2.07 Å, 2 K at 3.15–3.74 Å
S ×4 at 0.0610 0.7174 0.5955; neighbours 1 Nb at 2.22 Å, 4 K at 3.41–3.69 Å
S ×4 at 0.4618 0.8893 0.8997; neighbours 2 S at 2.06 Å, 4 K at 3.33–3.70 Å
S ×4 at 0.5387 0.7330 0.8914; neighbours 1 S at 2.06 Å, 4 K at 3.16–3.26 Å
S ×4 at 0.7746 0.1175 0.9078; neighbours 1 S at 2.07 Å, 2 Nb at 2.44–2.89 Å, 2 K at 3.24–3.28 Å
S ×4 at 0.8158 0.3108 0.1677; neighbours 1 S at 2.08 Å, 2 Nb at 2.53–2.56 Å, 2 K at 3.31–3.39 Å
S ×4 at 0.0699 0.2481 0.1641; neighbours 1 S at 2.09 Å, 1 Nb at 2.47 Å, 3 K at 3.10–3.48 Å
S ×4 at 0.7769 0.7853 0.7186; neighbours 1 S at 2.08 Å, 2 Nb at 2.43–2.90 Å, 3 K at 3.33–3.98 Å
S ×4 at 0.7444 0.1525 0.2077; neighbours 1 S at 2.08 Å, 1 Nb at 2.46 Å, 2 K at 3.21–3.25 Å
S ×4 at 0.3307 0.9775 0.4861; neighbours 1 Nb at 2.19 Å, 3 K at 3.34–3.84 Å
S ×4 at 0.3796 0.6214 0.7214; neighbours 1 S at 2.07 Å, 1 Nb at 2.49 Å, 3 K at 3.20–3.90 Å
S ×4 at 0.8238 0.9185 0.9948; neighbours 1 S at 2.07 Å, 1 Nb at 2.44 Å, 3 K at 3.18–3.51 Å
Volume 252.6 Å³ per formula unit, formation energy -206 kcal/mol

---

### K3NbSe4
Space group Pnma (No. 62), 32 atoms in the conventional cell
Cell: a = 9.584 Å, b = 10.984 Å, c = 9.639 Å
K ×4 at 0.3709 0.7500 0.5877; neighbours 7 Se at 3.20–3.79 Å
K ×8 at 0.9429 0.0466 0.7076; neighbours 7 Se at 3.30–3.63 Å
Nb ×4 at 0.2121 0.2500 0.5144; neighbours 4 Se at 2.39 Å
Se ×8 at 0.3349 0.0702 0.4468; neighbours 1 Nb at 2.39 Å, 5 K at 3.31–3.79 Å
Se ×4 at 0.0175 0.7500 0.5861; neighbours 1 Nb at 2.40 Å, 6 K at 3.39–3.63 Å
Se ×4 at 0.8101 0.7500 0.2386; neighbours 1 Nb at 2.39 Å, 5 K at 3.20–3.31 Å
Volume 253.6 Å³ per formula unit, formation energy -231 kcal/mol

---

### KNb2Se
Space group Pm (No. 6), 4 atoms in the conventional cell
Cell: a = 3.424 Å, b = 4.165 Å, c = 7.271 Å, β = 101.24 °
K ×1 at 0.0096 0.0000 0.9517; neighbours 4 Se at 3.27 Å
Nb ×1 at 0.7876 0.5000 0.4140; neighbours 2 Se at 2.62 Å, 4 Nb at 2.70 Å
Nb ×1 at 0.3005 0.0000 0.4429; neighbours 4 Nb at 2.70 Å, 2 Se at 2.73 Å
Se ×1 at 0.4024 0.5000 0.6914; neighbours 4 Nb at 2.62–2.73 Å, 4 K at 3.27 Å
Volume 101.7 Å³ per formula unit, formation energy -4 kcal/mol

---

### K3Nb2Se11
Space group P2_1/c (No. 14), 64 atoms in the conventional cell
Cell: a = 7.828 Å, b = 8.942 Å, c = 25.763 Å, β = 98.19 °
K ×4 at 0.2550 0.7442 0.6720; neighbours 10 Se at 3.32–4.00 Å
K ×4 at 0.7980 0.7604 0.5138; neighbours 10 Se at 3.26–4.20 Å
K ×4 at 0.7601 0.6999 0.8153; neighbours 11 Se at 3.25–4.11 Å
Nb ×4 at 0.7860 0.1731 0.5787; neighbours 7 Se at 2.37–2.94 Å
Nb ×4 at 0.6685 0.4615 0.6688; neighbours 7 Se at 2.36–2.94 Å
Se ×4 at 0.4920 0.4664 0.7359; neighbours 1 Nb at 2.36 Å, 4 K at 3.25–3.49 Å
Se ×4 at 0.5132 0.6072 0.5901; neighbours 1 Se at 2.36 Å, 1 Nb at 2.57 Å, 2 K at 3.35–3.46 Å
Se ×4 at 0.0266 0.0101 0.5852; neighbours 1 Nb at 2.37 Å, 4 K at 3.26–3.69 Å
Se ×4 at 0.8468 0.7046 0.6907; neighbours 1 Se at 2.37 Å, 1 Nb at 2.60 Å, 2 K at 3.32–3.38 Å
Se ×4 at 0.9710 0.4784 0.7261; neighbours 1 Se at 2.37 Å, 1 Nb at 2.61 Å, 4 K at 3.52–3.97 Å
Se ×4 at 0.5675 0.0208 0.6247; neighbours 1 Se at 2.37 Å, 1 Nb at 2.60 Å, 2 K at 3.56–3.80 Å
Se ×4 at 0.8300 0.3832 0.5140; neighbours 1 Se at 2.36 Å, 1 Nb at 2.57 Å, 2 K at 3.35–3.38 Å
Se ×4 at 0.6030 0.0903 0.4906; neighbours 1 Se at 2.38 Å, 1 Nb at 2.61 Å, 2 K at 3.34–3.40 Å
Se ×4 at 0.4735 0.3457 0.5905; neighbours 1 Se at 2.36 Å, 2 Nb at 2.57–2.94 Å, 2 K at 3.32–3.49 Å
Se ×4 at 0.7623 0.1731 0.6801; neighbours 1 Se at 2.37 Å, 2 Nb at 2.64–2.69 Å, 3 K at 3.73–4.11 Å
Se ×4 at 0.9435 0.4255 0.6028; neighbours 1 Se at 2.36 Å, 2 Nb at 2.60–2.94 Å, 4 K at 3.54–4.20 Å
Volume 446.2 Å³ per formula unit, formation energy -315 kcal/mol

---

### K3Nd
Space group P2_1/m (No. 11), 8 atoms in the conventional cell
Cell: a = 10.266 Å, b = 3.961 Å, c = 11.012 Å, β = 95.35 °
K ×2 at 0.9226 0.2500 0.8439; neighbours 9 K at 3.96–5.00 Å, 3 Nd at 4.42–4.61 Å
K ×2 at 0.4216 0.2500 0.3156; neighbours 9 K at 3.96–4.69 Å, 3 Nd at 4.07–4.24 Å
K ×2 at 0.8191 0.2500 0.3908; neighbours 10 K at 3.96–5.00 Å, 2 Nd at 4.47 Å
Nd ×2 at 0.6316 0.7500 0.0551; neighbours 4 Nd at 3.48–3.96 Å, 8 K at 4.07–4.61 Å
Volume 222.9 Å³ per formula unit, formation energy 29 kcal/mol

---

### K3Nd
Space group Immm (No. 71), 8 atoms in the conventional cell
Cell: a = 6.239 Å, b = 6.396 Å, c = 13.267 Å
K ×4 at 0.5000 0.0000 0.7498; neighbours 8 K at 4.47–4.61 Å, 4 Nd at 4.56–4.61 Å
K ×2 at 0.5000 0.5000 0.0000; neighbours 4 Nd at 4.47 Å, 8 K at 4.55–4.61 Å
Nd ×2 at 0.0000 0.0000 0.0000; neighbours 12 K at 4.47–4.61 Å
Volume 264.7 Å³ per formula unit, formation energy 46 kcal/mol

---

### KNi4NdO12
Space group Pm (No. 6), 18 atoms in the conventional cell
Cell: a = 5.200 Å, b = 7.247 Å, c = 5.214 Å, β = 92.77 °
K ×1 at 0.0032 0.5000 0.9899; neighbours 12 O at 2.55–3.01 Å
Nd ×1 at 0.4898 0.0000 0.5049; neighbours 12 O at 2.33–2.90 Å
Ni ×2 at 0.0099 0.7425 0.4970; neighbours 6 O at 1.83–1.94 Å
Ni ×2 at 0.4958 0.2618 0.0127; neighbours 6 O at 1.82–1.98 Å
O ×2 at 0.2238 0.7962 0.2248; neighbours 2 Ni at 1.88 Å, 1 Nd at 2.46 Å, 1 K at 2.70 Å
O ×2 at 0.7488 0.7656 0.7445; neighbours 2 Ni at 1.93–1.98 Å, 1 Nd at 2.47 Å, 1 K at 2.63 Å
O ×2 at 0.7446 0.8115 0.2585; neighbours 2 Ni at 1.85–1.88 Å, 1 Nd at 2.33 Å, 1 K at 3.01 Å
O ×2 at 0.3126 0.6999 0.6959; neighbours 2 Ni at 1.87–1.89 Å, 1 Nd at 2.58 Å, 1 K at 2.70 Å
O ×1 at 0.9131 0.5000 0.4669; neighbours 2 Ni at 1.83 Å, 2 K at 2.55–2.74 Å
O ×1 at 0.0451 0.0000 0.5935; neighbours 2 Ni at 1.94 Å, 2 Nd at 2.38–2.90 Å
O ×1 at 0.5151 0.5000 0.1232; neighbours 2 Ni at 1.82 Å, 2 K at 2.66–2.72 Å
O ×1 at 0.4645 0.0000 0.9530; neighbours 2 Ni at 1.93 Å, 2 Nd at 2.35–2.87 Å
Volume 196.3 Å³ per formula unit, formation energy -313 kcal/mol

---

### KNdO2
Space group R-3m (No. 166), 12 atoms in the conventional cell
Cell: a = 3.596 Å, c = 18.516 Å
K ×3 at 0.6667 0.3333 0.3333; neighbours 6 O at 2.82 Å
Nd ×3 at 0.3333 0.6667 0.1667; neighbours 6 O at 2.39 Å
O ×6 at 0.6667 0.3333 0.1032; neighbours 3 Nd at 2.39 Å, 3 K at 2.82 Å
Volume 69.1 Å³ per formula unit, formation energy -272 kcal/mol
Same arrangement of atoms: SrZrN2, RbSmSe2, KTmO2